Relaxed crystal structures (calculated, machine-learned potential, ±5 kJ/mol per atom)

Hf2MnOs
Space group P4/mmm (No. 123), 4 atoms in the conventional cell
Cell: a = 4.545 Å, c = 3.192 Å
Hf ×2; neighbours 4 Os at 2.78 Å, 4 Mn at 2.78 Å, 6 Hf at 3.19–3.21 Å
Mn ×1; neighbours 8 Hf at 2.78 Å, 2 Mn at 3.19 Å, 4 Os at 3.21 Å
Os ×1; neighbours 8 Hf at 2.78 Å, 2 Os at 3.19 Å, 4 Mn at 3.21 Å
Volume 65.9 Å³ per formula unit, formation energy -164 kJ/mol

LiNbPO5
Space group C2 (No. 5), 64 atoms in the conventional cell
Cell: a = 14.099 Å, b = 5.336 Å, c = 10.711 Å, β = 114.37 °
Li ×4; neighbours 6 O at 2.05–2.24 Å
Li ×4; neighbours 6 O at 2.04–2.30 Å
Nb ×2; neighbours 6 O at 1.95–2.10 Å
Nb ×4; neighbours 6 O at 1.95–2.09 Å
Nb ×2; neighbours 6 O at 1.95–2.10 Å
P ×4; neighbours 4 O at 1.53 Å
P ×4; neighbours 4 O at 1.53 Å
O ×4; neighbours 1 P at 1.54 Å, 1 Li at 2.06 Å, 1 Nb at 2.09 Å
O ×4; neighbours 1 P at 1.53 Å, 1 Nb at 2.08 Å, 1 Li at 2.10 Å
O ×4; neighbours 1 P at 1.54 Å, 1 Li at 2.04 Å, 1 Nb at 2.08 Å
O ×4; neighbours 2 Nb at 1.95 Å, 2 Li at 2.17–2.30 Å
O ×4; neighbours 1 P at 1.53 Å, 1 Li at 2.06 Å, 1 Nb at 2.10 Å
O ×4; neighbours 2 Nb at 1.95 Å, 2 Li at 2.24–2.30 Å
O ×4; neighbours 1 P at 1.54 Å, 1 Li at 2.05 Å, 1 Nb at 2.08 Å
O ×4; neighbours 1 P at 1.53 Å, 1 Nb at 2.08 Å, 1 Li at 2.16 Å
O ×4; neighbours 1 P at 1.53 Å, 1 Li at 2.04 Å, 1 Nb at 2.08 Å
O ×4; neighbours 1 P at 1.53 Å, 1 Li at 2.06 Å, 1 Nb at 2.10 Å
Volume 91.7 Å³ per formula unit, formation energy -2014 kJ/mol

Relaxed crystal structures (±1.2 kcal/mol per atom)

ZnH20C4N10O12
Space group P2_1/c (No. 14), 94 atoms in the conventional cell
Cell: a = 6.322 Å, b = 17.563 Å, c = 9.719 Å, β = 129.52 °
Zn ×2 at 0.0000 0.5000 0.5000; neighbours 6 O at 2.08–2.13 Å
H ×4 at 0.7843 0.6940 0.8404; neighbours 1 N at 1.01 Å
H ×4 at 0.4480 0.7228 0.6911; neighbours 1 N at 1.01 Å
H ×4 at 0.6152 0.5019 0.7648; neighbours 1 N at 1.01 Å
H ×4 at 0.8840 0.5683 0.8802; neighbours 1 N at 1.01 Å
H ×4 at 0.2106 0.6054 0.3127; neighbours 1 N at 1.01 Å
H ×4 at 0.3043 0.6964 0.3946; neighbours 1 N at 1.01 Å
H ×4 at 0.9952 0.6662 0.5985; neighbours 1 N at 1.01 Å
H ×4 at 0.7544 0.7328 0.5623; neighbours 1 N at 1.01 Å
H ×4 at 0.2227 0.4241 0.8012; neighbours 1 O at 0.98 Å
H ×4 at 0.1761 0.5077 0.8293; neighbours 1 O at 0.97 Å
C ×4 at 0.4971 0.6102 0.7344; neighbours 1 O at 1.26 Å, 2 N at 1.33 Å
C ×4 at 0.6074 0.6289 0.4425; neighbours 1 O at 1.26 Å, 2 N at 1.33–1.35 Å
N ×4 at 0.5845 0.6829 0.7775; neighbours 2 H at 1.01 Å, 1 C at 1.35 Å
N ×4 at 0.6847 0.5551 0.8138; neighbours 2 H at 1.01 Å, 1 C at 1.33 Å
N ×4 at 0.3431 0.6491 0.3544; neighbours 2 H at 1.01 Å, 1 C at 1.35 Å
N ×4 at 0.8020 0.6804 0.5467; neighbours 2 H at 1.01 Å, 1 C at 1.33 Å
N ×4 at 0.3540 0.8450 0.5223; neighbours 3 O at 1.25 Å
O ×4 at 0.2429 0.5966 0.6271; neighbours 1 C at 1.26 Å, 1 Zn at 2.08 Å
O ×4 at 0.6608 0.5631 0.4208; neighbours 1 C at 1.26 Å, 1 Zn at 2.08 Å
O ×4 at 0.1935 0.7895 0.4653; neighbours 1 N at 1.25 Å
O ×4 at 0.6065 0.8336 0.6167; neighbours 1 N at 1.25 Å
O ×4 at 0.2638 0.9115 0.4875; neighbours 1 N at 1.25 Å
O ×4 at 0.0913 0.4663 0.7438; neighbours 2 H at 0.97 Å, 1 Zn at 2.13 Å
Volume 416.2 Å³ per formula unit, formation energy -682 kcal/mol

---

Ba3SiI2
Space group Fddd (No. 70), 96 atoms in the conventional cell, origin choice 2
Cell: a = 9.990 Å, b = 13.961 Å, c = 29.299 Å
Ba ×32 at 0.6406 0.8567 0.5342; neighbours 2 Si at 3.22–3.24 Å, 4 I at 3.59–3.77 Å
Ba ×16 at 0.4151 0.6250 0.6250; neighbours 2 Si at 3.24 Å, 4 I at 3.52–3.68 Å
Si ×16 at 0.8750 0.8750 0.4591; neighbours 6 Ba at 3.22–3.24 Å
I ×16 at 0.6250 0.1250 0.5478; neighbours 6 Ba at 3.59–3.77 Å
I ×16 at 0.3750 0.8750 0.6208; neighbours 6 Ba at 3.52–3.68 Å
Volume 255.4 Å³ per formula unit, formation energy -181 kcal/mol

---

CsCrH24Se2O20
Space group Pa-3 (No. 205), 192 atoms in the conventional cell
Cell: a = 12.498 Å
Cs ×4 at 0.0000 0.0000 0.5000; neighbours 12 O at 3.20–3.74 Å
Cr ×4 at 0.5000 0.5000 0.0000; neighbours 6 O at 1.97 Å
H ×24 at 0.8788 0.8299 0.7143; neighbours 1 O at 0.97 Å
H ×24 at 0.9962 0.7953 0.7226; neighbours 1 O at 0.98 Å
H ×24 at 0.4246 0.3069 0.9726; neighbours 1 O at 0.99 Å
H ×24 at 0.5523 0.2946 0.9765; neighbours 1 O at 1.00 Å
Se ×8 at 0.8165 0.1835 0.6835; neighbours 4 O at 1.64 Å
O ×8 at 0.7408 0.2592 0.7592; neighbours 1 Se at 1.64 Å
O ×24 at 0.7685 0.0618 0.6793; neighbours 1 Se at 1.64 Å, 1 Cs at 3.74 Å
O ×24 at 0.9512 0.8575 0.7071; neighbours 2 H at 0.97 Å, 1 Cs at 3.20 Å
O ×24 at 0.4914 0.3431 0.9945; neighbours 2 H at 0.99 Å, 1 Cr at 1.97 Å
Volume 488.0 Å³ per formula unit, formation energy -1321 kcal/mol

---

Mg6GaSi
Space group Amm2 (No. 38), 16 atoms in the conventional cell
Cell: a = 4.869 Å, b = 6.372 Å, c = 10.365 Å
Mg ×4 at 0.5000 0.2495 0.0868; neighbours 2 Si at 3.01–3.07 Å, 2 Ga at 3.02–3.06 Å, 8 Mg at 3.03–3.19 Å
Mg ×4 at 0.0000 0.2479 0.9112; neighbours 8 Mg at 2.98–3.21 Å, 2 Si at 3.01 Å, 2 Ga at 3.02 Å
Mg ×2 at 0.0000 0.5000 0.1678; neighbours 10 Mg at 2.98–3.19 Å, 2 Si at 2.98 Å
Mg ×2 at 0.0000 0.5000 0.6675; neighbours 2 Ga at 2.99 Å, 10 Mg at 2.99–3.19 Å
Ga ×2 at 0.5000 0.5000 0.8351; neighbours 10 Mg at 2.99–3.06 Å
Si ×2 at 0.5000 0.5000 0.3334; neighbours 10 Mg at 2.98–3.07 Å
Volume 160.8 Å³ per formula unit, formation energy 5 kcal/mol